Relaxed crystal structures (calculated, machine-learned potential, ±5 kJ/mol per atom)

### Tm4Al
Space group Fd-3m (No. 227), 40 atoms in the conventional cell, origin choice 2
Cell: a = 10.923 Å
Tm ×32 at 0.7695 0.7695 0.2695; neighbours 1 Al at 2.73 Å, 12 Tm at 3.26–4.46 Å
Al ×8 at 0.8750 0.3750 0.3750; neighbours 4 Tm at 2.73 Å
Volume 162.9 Å³ per formula unit, formation energy 247 kJ/mol
Same arrangement of atoms: Pu4Ir, Lu4Co, Tb4Ir, Th4Ru

### Tm6W4Al43
Space group P6_3/mcm (No. 193), 106 atoms in the conventional cell
Cell: a = 10.928 Å, c = 17.537 Å
Tm ×12 at 0.4678 0.0000 0.4042; neighbours 15 Al at 3.03–3.38 Å, 1 Tm at 3.43 Å, 1 W at 3.46 Å
Al ×24 at 0.2369 0.3952 0.3378; neighbours 8 Al at 2.68–3.02 Å, 1 W at 2.72 Å, 2 Tm at 3.03–3.28 Å
Al ×12 at 0.8391 0.0000 0.8863; neighbours 2 W at 2.66–2.67 Å, 7 Al at 2.71–2.93 Å, 1 Tm at 3.37 Å
Al ×12 at 0.7443 0.0000 0.4698; neighbours 9 Al at 2.70–2.99 Å, 1 W at 2.84 Å, 2 Tm at 3.20–3.23 Å
Al ×12 at 0.4477 0.5946 0.2500; neighbours 1 W at 2.67 Å, 7 Al at 2.72–2.82 Å, 2 Tm at 3.04 Å
Al ×12 at 0.2470 0.4939 0.5000; neighbours 8 Al at 2.70–3.02 Å, 4 Tm at 3.07–3.38 Å
Al ×8 at 0.3333 0.6667 0.3745; neighbours 9 Al at 2.68–2.82 Å, 3 Tm at 3.22 Å
Al ×6 at 0.8518 0.0000 0.2500; neighbours 2 W at 2.57 Å, 10 Al at 2.80–2.93 Å
W ×6 at 0.2707 0.0000 0.2500; neighbours 10 Al at 2.57–2.72 Å, 2 Tm at 3.46 Å
W ×2 at 0.0000 0.0000 0.5000; neighbours 12 Al at 2.66–2.84 Å
Volume 906.8 Å³ per formula unit, formation energy −1470 kJ/mol
Same arrangement of atoms: Dy6V4Al43, Tb6V4Al43, Tm6Cr4Al43, Ho6Mn4Al43

### YTmAl2
Space group Fm-3m (No. 225), 16 atoms in the conventional cell
Cell: a = 7.102 Å
Y ×4 at 0.0000 0.0000 0.0000; neighbours 8 Al at 3.08 Å, 6 Tm at 3.55 Å
Tm ×4 at 0.5000 0.5000 0.5000; neighbours 8 Al at 3.08 Å, 6 Y at 3.55 Å
Al ×8 at 0.2500 0.2500 0.7500; neighbours 4 Tm at 3.08 Å, 4 Y at 3.08 Å
Volume 89.5 Å³ per formula unit, formation energy −175 kJ/mol
Same arrangement of atoms: YbAu2In, MgDyTl2, CaPmHg2, LaYbTl2


Relaxed crystal structures (±0.07 eV per atom)

Tm2ZnAl
Space group Fm-3m (No. 225), 16 atoms in the conventional cell
Cell: a = 7.026 Å
Tm ×8 at 0.7500 0.7500 0.2500
Al ×4 at 0.5000 0.5000 0.0000
Zn ×4 at 0.5000 0.0000 0.0000
Volume 86.7 Å³ per formula unit, formation energy -1.70 eV per formula unit
Same arrangement of atoms: LiAg2Si, MgDy2Cd, Eu2AgHg, BeTi2Tc

TmZnAl
Space group P6_3mc (No. 186), 6 atoms in the conventional cell
Cell: a = 4.434 Å, c = 6.974 Å
Tm ×2 at 0.0000 0.0000 0.0050
Al ×2 at 0.6667 0.3333 0.7800
Zn ×2 at 0.6667 0.3333 0.2149
Volume 59.4 Å³ per formula unit, formation energy -1.47 eV per formula unit
Same arrangement of atoms: CeZnTl, SmAuPb, TmAuGe, UCuSn

UAl4
Space group Imma (No. 74), 20 atoms in the conventional cell
Cell: a = 4.391 Å, b = 6.190 Å, c = 13.675 Å
U ×4 at 0.0000 0.2500 0.6116
Al ×8 at 0.0000 0.9719 0.8013
Al ×4 at 0.0000 0.0000 0.0000
Al ×4 at 0.0000 0.7500 0.6124
Volume 92.9 Å³ per formula unit, formation energy -1.22 eV per formula unit

UAl3
Space group Pm-3m (No. 221), 4 atoms in the conventional cell
Cell: a = 4.242 Å
U ×1 at 0.0000 0.0000 0.0000
Al ×3 at 0.0000 0.5000 0.5000
Volume 76.4 Å³ per formula unit, formation energy -1.20 eV per formula unit
Same arrangement of atoms: TbTl3, DyIn3, ScRh3, ErPt3

UAl3
Space group P6_3/mmc (No. 194), 8 atoms in the conventional cell
Cell: a = 6.196 Å, c = 4.589 Å
U ×2 at 0.6667 0.3333 0.2500
Al ×6 at 0.2999 0.1500 0.7500
Volume 76.3 Å³ per formula unit, formation energy -1.12 eV per formula unit
Same arrangement of atoms: LuAl3, CsPb3

UV2Al20
Space group Fd-3m (No. 227), 184 atoms in the conventional cell, origin choice 2
Cell: a = 14.386 Å
U ×8 at 0.3750 0.8750 0.8750
Al ×16 at 0.7500 0.5000 0.7500
Al ×48 at 0.3750 0.8750 0.2373
Al ×96 at 0.5745 0.9406 0.8094
V ×16 at 0.7500 0.0000 0.7500
Volume 372.2 Å³ per formula unit, formation energy -4.80 eV per formula unit
Same arrangement of atoms: CeV2Al20, ErCr2Al20, GdCr2Al20, CeTi2Al20

U6V4Al43
Space group P6_3/mcm (No. 193), 106 atoms in the conventional cell
Cell: a = 10.908 Å, c = 17.506 Å
U ×12 at 0.0000 0.4732 0.0930
Al ×12 at 0.5933 0.4507 0.2500
Al ×12 at 0.0000 0.8426 0.6149
Al ×12 at 0.4942 0.2471 0.0000
Al ×6 at 0.0000 0.8536 0.2500
Al ×8 at 0.6667 0.3333 0.1280
Al ×12 at 0.0000 0.7464 0.0291
Al ×24 at 0.3936 0.2324 0.1636
V ×2 at 0.0000 0.0000 0.0000
V ×6 at 0.0000 0.2681 0.2500
Volume 902.0 Å³ per formula unit, formation energy -13.80 eV per formula unit
Same arrangement of atoms: Sm6Ti4Al43, Nd6Ti4Al43

V5Al8
Space group I-43m (No. 217), 52 atoms in the conventional cell
Cell: a = 9.165 Å
Al ×8 at 0.3888 0.3888 0.6112
Al ×24 at 0.6838 0.9735 0.3162
V ×12 at 0.0000 0.0000 0.3530
V ×8 at 0.1728 0.1728 0.8272
Volume 192.5 Å³ per formula unit, formation energy -2.85 eV per formula unit
Same arrangement of atoms: Ag5Cd8, Au5Cd8, Li8Ag5, Fe5Al8